Crystal structures of NiLa2TiO6 (calculated, machine-learned potential, ±7 meV/atom)

1) P2_1/c, 119.8 Å³ per formula unit, relative energy 0 meV/atom; a = 5.523 Å, b = 5.557 Å, c = 9.565 Å, β = 125.3 °
   La (0.744, 0.537, 0.251): 12 O at 2.40–3.31 Å
   Ti (0.500, 0.000, 0.000): 6 O at 1.95 Å
   Ni (0.000, 0.000, 0.500): 6 O at 2.05 Å
   O (0.819, 0.984, 0.243): 1 Ti at 1.95 Å, 1 Ni at 2.05 Å, 4 La at 2.40–3.15 Å
   O (0.334, 0.280, 0.041): 1 Ti at 1.95 Å, 1 Ni at 2.06 Å, 4 La at 2.44–3.31 Å
   O (0.261, 0.793, 0.039): 1 Ti at 1.95 Å, 1 Ni at 2.06 Å, 4 La at 2.43–3.31 Å

2) Fm-3m, 117.5 Å³ per formula unit, relative energy 69 meV/atom; a = 7.775 Å
   La (0.750, 0.750, 0.750): 12 O at 2.75 Å
   Ti (0.500, 0.000, 0.500): 6 O at 1.91 Å
   Ni (0.500, 0.000, 0.000): 6 O at 1.98 Å
   O (0.500, 0.000, 0.746): 1 Ti at 1.91 Å, 1 Ni at 1.98 Å, 4 La at 2.75 Å